## Lowest-energy products of mixtures of solids, 0 K (calculated, from a machine-learned potential)

DyF3 + Sc: no products of lower energy found
Dy2O3 + Nb: no products of lower energy found
2 SiS2 + 3 Zr ⟶ ZrS2 + 2 ZrSiS   -8.71 ± 0.3 eV
XeF4 + HoF3: no products of lower energy found
K2S + Re: no products of lower energy found
RuBr3 + Rh ⟶ Ru + RhBr3   -0.65 ± 0.1 eV
CeF3 + CoF3 ⟶ CeF4 + CoF2   -0.83 ± 0.06 eV
2 Ag2Se + Ru ⟶ 4 Ag + RuSe2   -0.83 ± 0.3 eV
Cs2Te + Zn: no products of lower energy found
PbI2 + AsI3: no products of lower energy found

* * *

Cs2S + Tb2S3 = 2 CsTbS2   -32 ± 4 kcal/mol
KBr + RbBr: no products of lower energy found
IrCl3 + 3 Li = Ir + 3 LiCl   -233 ± 3 kcal/mol
CsI + Sm: no products of lower energy found
Pr2S3 + Ru: no products of lower energy found
Tl2S + Ir: no products of lower energy found

* * *

Ge3N4 + 4 Y ⟶ 3 Ge + 4 YN   -14.24 ± 0.9 eV
BCl3 + Pr ⟶ B + PrCl3   -6.18 ± 0.1 eV
10 FeSe + 5 PdSe2 ⟶ FePd3 + 9 FeSe2 + 2 PdSe   -2.97 ± 1.1 eV
GeS2 + ThS2: no products of lower energy found

* * *

AuBr3 + 3 Cs → Au + 3 CsBr   -277 ± 3 kcal/mol
10 HF + 2 Ta → 5 H2 + 2 TaF5   -165 ± 30 kcal/mol